Relaxed crystal structures (computed, from a machine-learned potential, ±0.05 eV per atom)

### AlH3O3
Space group P2_1 (No. 4), 56 atoms in the conventional cell
Cell: a = 8.645 Å, b = 5.035 Å, c = 9.373 Å, β = 93.92 °
Al ×2 at 0.1715 0.0073 0.2433; neighbours 6 O at 1.87–1.93 Å
Al ×2 at 0.8402 0.9685 0.2555; neighbours 6 O at 1.88–1.91 Å
Al ×2 at 0.6733 0.4689 0.2547; neighbours 6 O at 1.87–1.91 Å
Al ×2 at 0.3371 0.5044 0.2444; neighbours 6 O at 1.87–1.92 Å
H ×2 at 0.5272 0.8000 0.1227; neighbours 1 O at 0.96 Å
H ×2 at 0.5150 0.3933 0.4562; neighbours 1 O at 0.96 Å
H ×2 at 0.0368 0.6609 0.3570; neighbours 1 O at 0.97 Å
H ×2 at 0.9716 0.3134 0.1396; neighbours 1 O at 0.97 Å
H ×2 at 0.3976 0.1312 0.0939; neighbours 1 O at 0.96 Å
H ×2 at 0.6038 0.8808 0.3663; neighbours 1 O at 0.97 Å
H ×2 at 0.8996 0.3331 0.4378; neighbours 1 O at 0.97 Å
H ×2 at 0.1133 0.6473 0.0597; neighbours 1 O at 0.96 Å
H ×2 at 0.6828 0.1630 0.0498; neighbours 1 O at 0.97 Å
H ×2 at 0.2924 0.7828 0.4470; neighbours 1 O at 0.97 Å
H ×2 at 0.2176 0.3023 0.4491; neighbours 1 O at 0.97 Å
H ×2 at 0.7983 0.6666 0.0496; neighbours 1 O at 0.97 Å
O ×2 at 0.5067 0.6139 0.1366; neighbours 1 H at 0.96 Å, 2 Al at 1.90–1.92 Å
O ×2 at 0.5054 0.3533 0.3559; neighbours 1 H at 0.96 Å, 2 Al at 1.88 Å
O ×2 at 0.0207 0.8510 0.3604; neighbours 1 H at 0.97 Å, 2 Al at 1.88–1.93 Å
O ×2 at 0.9879 0.1231 0.1382; neighbours 1 H at 0.97 Å, 2 Al at 1.90 Å
O ×2 at 0.3048 0.2030 0.1296; neighbours 1 H at 0.96 Å, 2 Al at 1.87–1.90 Å
O ×2 at 0.6998 0.7826 0.3674; neighbours 1 H at 0.97 Å, 2 Al at 1.90 Å
O ×2 at 0.8192 0.2746 0.3684; neighbours 1 H at 0.97 Å, 2 Al at 1.87 Å
O ×2 at 0.1918 0.7045 0.1312; neighbours 1 H at 0.96 Å, 2 Al at 1.87 Å
O ×2 at 0.6727 0.1451 0.1514; neighbours 1 H at 0.97 Å, 2 Al at 1.90 Å
O ×2 at 0.3311 0.8186 0.3544; neighbours 1 H at 0.97 Å, 2 Al at 1.89–1.92 Å
O ×2 at 0.1861 0.3258 0.3480; neighbours 1 H at 0.97 Å, 2 Al at 1.88–1.90 Å
O ×2 at 0.8244 0.6460 0.1515; neighbours 1 H at 0.97 Å, 2 Al at 1.89 Å
Volume 50.9 Å³ per formula unit, formation energy -13.82 eV per formula unit

---

### LaCeSbS5Br
Space group P2_12_12_1 (No. 19), 36 atoms in the conventional cell
Cell: a = 5.469 Å, b = 8.847 Å, c = 17.640 Å
La ×4 at 0.5136 0.9050 0.1990; neighbours 8 S at 2.96–3.04 Å, 1 Br at 3.08 Å
Ce ×4 at 0.4850 0.9753 0.4708; neighbours 7 S at 2.93–3.08 Å, 3 Br at 3.27–3.33 Å
Sb ×4 at 0.0308 0.7379 0.3308; neighbours 3 S at 2.40–2.47 Å
S ×4 at 0.8038 0.4064 0.6742; neighbours 1 S at 2.10 Å, 1 Ce at 2.94 Å, 2 La at 2.96–3.02 Å
S ×4 at 0.9869 0.4685 0.3590; neighbours 1 Sb at 2.45 Å, 2 La at 2.97 Å, 1 Ce at 3.04 Å
S ×4 at 0.9830 0.8247 0.4586; neighbours 1 Sb at 2.40 Å, 3 Ce at 2.93–3.06 Å
S ×4 at 0.6870 0.0945 0.3291; neighbours 1 S at 2.10 Å, 1 Ce at 2.93 Å, 2 La at 3.00 Å
S ×4 at 0.4786 0.7307 0.3469; neighbours 1 Sb at 2.47 Å, 2 La at 2.99–3.04 Å, 1 Ce at 3.08 Å
Br ×4 at 0.5123 0.8448 0.0268; neighbours 1 La at 3.08 Å, 3 Ce at 3.27–3.33 Å
Volume 213.4 Å³ per formula unit, formation energy -14.58 eV per formula unit

---

### CoNiGe
Space group P6_3/mmc (No. 194), 6 atoms in the conventional cell
Cell: a = 3.979 Å, c = 5.063 Å
Co ×2 at 0.0000 0.0000 0.0000; neighbours 2 Co at 2.53 Å, 6 Ni at 2.62 Å, 6 Ge at 2.62 Å
Ni ×2 at 0.6667 0.3333 0.2500; neighbours 5 Ge at 2.30–2.53 Å, 6 Co at 2.62 Å
Ge ×2 at 0.6667 0.3333 0.7500; neighbours 5 Ni at 2.30–2.53 Å, 6 Co at 2.62 Å
Volume 34.7 Å³ per formula unit, formation energy -0.69 eV per formula unit
Same arrangement of atoms: FeNiSn, LiPtAl, CrMnSb

---

### Mn5Pd3Ga4
Space group P-6m2 (No. 187), 12 atoms in the conventional cell
Cell: a = 4.330 Å, c = 10.874 Å
Mn ×2 at 0.3333 0.6667 0.8778; neighbours 5 Mn at 2.66–2.83 Å, 3 Pd at 2.82 Å, 6 Ga at 2.83–2.88 Å
Mn ×2 at 0.3333 0.6667 0.3746; neighbours 2 Mn at 2.73–2.74 Å, 6 Ga at 2.82–2.85 Å, 6 Pd at 2.85–2.88 Å
Mn ×1 at 0.0000 0.0000 0.0000; neighbours 5 Ga at 2.50–2.76 Å, 6 Mn at 2.83 Å
Ga ×2 at 0.0000 0.0000 0.7458; neighbours 4 Pd at 2.50–2.67 Å, 7 Mn at 2.76–2.88 Å
Ga ×1 at 0.6667 0.3333 0.0000; neighbours 9 Mn at 2.50–2.83 Å, 2 Pd at 2.64 Å
Ga ×1 at 0.6667 0.3333 0.5000; neighbours 5 Pd at 2.50–2.80 Å, 6 Mn at 2.85 Å
Pd ×1 at 0.0000 0.0000 0.5000; neighbours 5 Ga at 2.50–2.67 Å, 6 Mn at 2.85 Å
Pd ×2 at 0.6667 0.3333 0.7573; neighbours 5 Ga at 2.50–2.80 Å, 6 Mn at 2.82–2.88 Å
Volume 176.6 Å³ per formula unit, formation energy -4.87 eV per formula unit